Crystal structure (computed, from a machine-learned potential, ±0.03 eV per atom)

Sc2Ti2SiS5O24
Space group P1 (No. 1), 102 atoms in the conventional cell
Cell: a = 8.507 Å, b = 8.518 Å, c = 22.228 Å, α = 90.03 °, β = 90.01 °, γ = 119.92 °
Sc: neighbours 6 O at 1.91–2.15 Å
Ti: neighbours 6 O at 1.73–2.17 Å
Si: neighbours 4 O at 1.57–1.67 Å
S: neighbours 4 O at 1.45–1.49 Å
O: neighbours 0 to 1 S at 1.45–1.49 Å, 0 to 1 Sc at 1.91–2.15 Å, 0 to 1 Ti at 1.73–2.17 Å, 0 to 1 Si at 1.57–1.67 Å
Volume 465.3 Å³ per formula unit, formation energy −80.32 eV per formula unit